## Relaxed crystal structures (calculated, ±1.2 kcal/mol per atom)

### Sr2RhH5
Space group I4mm (No. 107), 16 atoms in the conventional cell
Cell: a = 5.280 Å, c = 7.707 Å
Sr ×4 at 0.0000 0.5000 0.2501; neighbours 10 H at 2.64–2.73 Å
H ×8 at 0.2235 0.7765 0.0069; neighbours 1 Rh at 1.67 Å, 4 Sr at 2.65–2.73 Å
H ×2 at 0.5000 0.5000 0.2565; neighbours 1 Rh at 1.82 Å, 4 Sr at 2.64 Å
Rh ×2 at 0.5000 0.5000 0.4926; neighbours 5 H at 1.67–1.82 Å
Volume 107.4 Å³ per formula unit, formation energy -111 kcal/mol

### LiVC2O6
Space group P2_1 (No. 4), 20 atoms in the conventional cell
Cell: a = 4.723 Å, b = 7.805 Å, c = 6.333 Å, β = 110.49 °
Li ×2 at 0.6560 0.9564 0.1389; neighbours 4 O at 1.95–2.12 Å
V ×2 at 0.9871 0.9981 0.7340; neighbours 6 O at 1.94–2.10 Å, 1 C at 2.36 Å
C ×2 at 0.1271 0.7371 0.6106; neighbours 3 O at 1.27–1.30 Å, 1 V at 2.36 Å
C ×2 at 0.1361 0.7571 0.0989; neighbours 3 O at 1.28 Å
O ×2 at 0.8735 0.7530 0.6378; neighbours 1 C at 1.27 Å, 1 V at 2.02 Å
O ×2 at 0.2899 0.8717 0.6369; neighbours 1 C at 1.28 Å, 1 V at 2.00 Å
O ×2 at 0.2185 0.5884 0.5669; neighbours 1 C at 1.30 Å, 1 V at 1.94 Å, 1 Li at 2.03 Å
O ×2 at 0.9008 0.7515 0.1553; neighbours 1 C at 1.28 Å, 1 Li at 1.95 Å, 1 V at 2.10 Å
O ×2 at 0.2773 0.6137 0.1119; neighbours 1 C at 1.29 Å, 1 V at 2.04 Å, 1 Li at 2.12 Å
O ×2 at 0.2286 0.8970 0.0402; neighbours 1 C at 1.28 Å, 1 Li at 1.95 Å, 1 V at 2.03 Å
Volume 109.3 Å³ per formula unit, formation energy -431 kcal/mol

### NaLiH10B2N2
Space group P-1 (No. 2), 32 atoms in the conventional cell
Cell: a = 4.955 Å, b = 6.996 Å, c = 8.781 Å, α = 102.56 °, β = 102.33 °, γ = 106.68 °
Na ×2 at 0.3494 0.2328 0.0196; neighbours 8 H at 2.24–2.43 Å, 1 Li at 3.65 Å, 3 Na at 3.73–3.93 Å
Li ×2 at 0.9876 0.5607 0.3694; neighbours 3 N at 2.03–2.22 Å, 1 Na at 3.65 Å
B ×2 at 0.1292 0.8158 0.8016; neighbours 3 H at 1.23 Å, 1 N at 1.56 Å
B ×2 at 0.5255 0.6289 0.2475; neighbours 3 H at 1.22 Å, 1 N at 1.55 Å
H ×2 at 0.0250 0.8399 0.5626; neighbours 1 N at 1.02 Å
H ×2 at 0.7547 0.6754 0.5939; neighbours 1 N at 1.02 Å
H ×2 at 0.1226 0.6753 0.8655; neighbours 1 B at 1.23 Å, 1 Na at 2.43 Å
H ×2 at 0.0047 0.9236 0.8677; neighbours 1 B at 1.23 Å, 2 Na at 2.24–2.32 Å
H ×2 at 0.3870 0.9262 0.8280; neighbours 1 B at 1.23 Å, 1 Na at 2.34 Å
H ×2 at 0.3352 0.8587 0.3056; neighbours 1 N at 1.02 Å
H ×2 at 0.5085 0.8229 0.4675; neighbours 1 N at 1.01 Å
H ×2 at 0.7772 0.7359 0.2545; neighbours 1 B at 1.24 Å, 1 Na at 2.43 Å
H ×2 at 0.3729 0.5675 0.1050; neighbours 1 B at 1.22 Å, 2 Na at 2.26–2.29 Å
H ×2 at 0.5425 0.4745 0.2896; neighbours 1 B at 1.23 Å, 1 Na at 2.40 Å
N ×2 at 0.9766 0.7223 0.6138; neighbours 2 H at 1.02 Å, 1 B at 1.56 Å, 2 Li at 2.07–2.22 Å
N ×2 at 0.3737 0.7451 0.3523; neighbours 2 H at 1.01 Å, 1 B at 1.55 Å, 1 Li at 2.03 Å
Volume 136.0 Å³ per formula unit, formation energy -152 kcal/mol

### LiFeO2
Space group Imma (No. 74), 32 atoms in the conventional cell
Cell: a = 5.744 Å, b = 8.381 Å, c = 5.733 Å
Li ×4 at 0.0000 0.5000 0.0000; neighbours 6 O at 2.03–2.10 Å
Li ×4 at 0.2500 0.7500 0.7500; neighbours 6 O at 2.02–2.15 Å
Fe ×4 at 0.5000 0.5000 0.0000; neighbours 6 O at 2.03–2.10 Å
Fe ×4 at 0.7500 0.7500 0.2500; neighbours 6 O at 1.95–2.04 Å
O ×4 at 0.5000 0.7500 0.4789; neighbours 2 Fe at 1.95 Å, 4 Li at 2.10–2.12 Å
O ×8 at 0.2500 0.5068 0.2500; neighbours 3 Li at 2.03–2.15 Å, 3 Fe at 2.03 Å
O ×4 at 0.0000 0.7500 0.5022; neighbours 2 Li at 2.02 Å, 4 Fe at 2.04–2.10 Å
Volume 34.5 Å³ per formula unit, formation energy -176 kcal/mol

### Li5CoMn2O8
Space group P2/m (No. 10), 16 atoms in the conventional cell
Cell: a = 4.955 Å, b = 2.821 Å, c = 9.474 Å, β = 101.35 °
Li ×1 at 0.5000 0.0000 0.0000; neighbours 6 O at 2.13–2.16 Å
Li ×1 at 0.0000 0.0000 0.5000; neighbours 6 O at 2.06–2.11 Å
Li ×1 at 0.0000 0.5000 0.0000; neighbours 6 O at 2.03–2.05 Å
Li ×2 at 0.7546 0.5000 0.2451; neighbours 6 O at 1.96–2.17 Å
Mn ×2 at 0.7590 0.0000 0.7560; neighbours 6 O at 1.77–2.01 Å
Co ×1 at 0.5000 0.5000 0.5000; neighbours 6 O at 1.91 Å
O ×2 at 0.6330 0.5000 0.8599; neighbours 2 Mn at 1.89 Å, 4 Li at 1.98–2.13 Å
O ×2 at 0.9033 0.0000 0.1384; neighbours 1 Mn at 1.77 Å, 5 Li at 1.96–2.16 Å
O ×2 at 0.1530 0.5000 0.3702; neighbours 1 Co at 1.91 Å, 2 Mn at 1.95 Å, 3 Li at 2.09–2.11 Å
O ×2 at 0.3981 0.0000 0.6153; neighbours 2 Co at 1.91 Å, 1 Mn at 2.01 Å, 3 Li at 2.06–2.17 Å
Volume 129.8 Å³ per formula unit, formation energy -759 kcal/mol

### Ce4Mn3Sb8
Space group P-4m2 (No. 115), 15 atoms in the conventional cell
Cell: a = 4.327 Å, c = 21.189 Å
Ce ×2 at 0.5000 0.0000 0.1267; neighbours 8 Sb at 3.24–3.33 Å, 2 Mn at 3.45 Å, 4 Ce at 4.33 Å
Ce ×2 at 0.5000 0.0000 0.6372; neighbours 8 Sb at 3.27–3.29 Å, 4 Mn at 3.62 Å, 4 Ce at 4.33 Å
Mn ×1 at 0.5000 0.5000 0.5000; neighbours 4 Sb at 2.79 Å, 4 Mn at 3.06 Å, 4 Ce at 3.62 Å
Mn ×1 at 0.0000 0.0000 0.0000; neighbours 4 Sb at 2.70 Å, 4 Ce at 3.45 Å
Mn ×1 at 0.0000 0.0000 0.5000; neighbours 4 Sb at 2.79 Å, 4 Mn at 3.06 Å, 4 Ce at 3.62 Å
Sb ×2 at 0.5000 0.0000 0.4168; neighbours 4 Mn at 2.79 Å, 4 Ce at 3.27 Å
Sb ×2 at 0.5000 0.0000 0.9234; neighbours 2 Mn at 2.70 Å, 4 Ce at 3.24 Å
Sb ×2 at 0.5000 0.5000 0.2460; neighbours 4 Sb at 3.06 Å, 4 Ce at 3.29–3.33 Å
Sb ×2 at 0.0000 0.0000 0.2457; neighbours 4 Sb at 3.06 Å, 4 Ce at 3.29–3.32 Å
Volume 396.8 Å³ per formula unit, formation energy -295 kcal/mol

* * *

## Sr3JRhO6 in R-3c (No. 167): J = Sm, Eu, Gd, Tb, Dy, Ho and Er (±0.7 kcal/mol per atom)

{"compound": "Sr3SmRhO6", "a (Å)": "9.740", "c (Å)": "11.426", "J–O distance (Å)": "2.31", "energy of formation (kcal/mol)": "-719"}
{"compound": "Sr3EuRhO6", "a (Å)": "9.739", "c (Å)": "11.403", "J–O distance (Å)": "2.31", "energy of formation (kcal/mol)": "-699"}
{"compound": "Sr3GdRhO6", "a (Å)": "9.733", "c (Å)": "11.369", "J–O distance (Å)": "2.29", "energy of formation (kcal/mol)": "-723"}
{"compound": "Sr3TbRhO6", "a (Å)": "9.723", "c (Å)": "11.349", "J–O distance (Å)": "2.28", "energy of formation (kcal/mol)": "-727"}
{"compound": "Sr3DyRhO6", "a (Å)": "9.717", "c (Å)": "11.317", "J–O distance (Å)": "2.27", "energy of formation (kcal/mol)": "-731"}
{"compound": "Sr3HoRhO6", "a (Å)": "9.714", "c (Å)": "11.285", "J–O distance (Å)": "2.26", "energy of formation (kcal/mol)": "-733"}
{"compound": "Sr3ErRhO6", "a (Å)": "9.708", "c (Å)": "11.264", "J–O distance (Å)": "2.25", "energy of formation (kcal/mol)": "-735"}

* * *

## Crystal structures of SrRhO3 (±3 kJ/mol)

1) Imma, 59.5 Å³ per formula unit, energy above the lowest 3.9 kJ/mol; a = 5.468 Å, b = 7.769 Å, c = 5.607 Å
   Sr (0.000, 0.250, 0.006): 12 O at 2.40–3.21 Å
   Rh (0.500, 0.500, 0.000): 6 O at 1.99 Å
   O (0.750, 0.545, 0.750): 2 Rh at 1.99 Å, 4 Sr at 2.51–3.03 Å
   O (0.500, 0.750, 0.077): 2 Rh at 1.99 Å, 4 Sr at 2.40–3.21 Å
2) I4/mcm, 59.5 Å³ per formula unit, energy above the lowest 7.2 kJ/mol; a = 5.488 Å, c = 7.896 Å
   Sr (0.500, 0.000, 0.250): 12 O at 2.48–3.09 Å
   Rh (0.000, 0.000, 0.500): 6 O at 1.97 Å
   O (0.694, 0.194, 0.000): 2 Rh at 1.99 Å, 4 Sr at 2.48–3.09 Å
   O (0.500, 0.500, 0.250): 2 Rh at 1.97 Å, 4 Sr at 2.74 Å
3) Pnma, 59.6 Å³ per formula unit, energy above the lowest 0.0 kJ/mol; a = 5.533 Å, b = 7.798 Å, c = 5.524 Å
   Sr (0.464, 0.750, 0.506): 12 O at 2.42–3.30 Å
   Rh (0.000, 0.500, 0.500): 6 O at 1.99 Å
   O (0.210, 0.536, 0.790): 2 Rh at 2.00 Å, 4 Sr at 2.43–3.30 Å
   O (0.512, 0.750, 0.070): 2 Rh at 1.99 Å, 4 Sr at 2.42–3.13 Å
4) Pm-3m, 59.8 Å³ per formula unit, energy above the lowest 35.4 kJ/mol; a = 3.911 Å
   Sr (0.500, 0.500, 0.500): 12 O at 2.77 Å
   Rh (0.000, 0.000, 0.000): 6 O at 1.96 Å
   O (0.500, 0.000, 0.000): 2 Rh at 1.96 Å, 4 Sr at 2.77 Å